## Crystal structure (computed, ±0.03 eV/atom)

### CeBSiO5
Space group P3_1 (No. 144), 24 atoms in the conventional cell
Cell: a = 6.826 Å, c = 6.654 Å
Ce ×3 at 0.4134 0.4143 0.4996; neighbours 9 O at 2.38–2.74 Å
Si ×3 at 0.4155 0.4173 0.0017; neighbours 4 O at 1.60–1.66 Å
B ×3 at 0.8994 0.8849 0.4736; neighbours 4 O at 1.44–1.50 Å
O ×3 at 0.1488 0.5452 0.5032; neighbours 1 Si at 1.60 Å, 2 Ce at 2.38–2.53 Å
O ×3 at 0.0619 0.0549 0.6072; neighbours 2 B at 1.44 Å, 1 Ce at 2.53 Å
O ×3 at 0.3498 0.1947 0.8593; neighbours 1 B at 1.49 Å, 1 Si at 1.65 Å, 2 Ce at 2.56–2.74 Å
O ×3 at 0.1916 0.3324 0.1490; neighbours 1 B at 1.50 Å, 1 Si at 1.66 Å, 2 Ce at 2.64–2.68 Å
O ×3 at 0.6092 0.4730 0.1632; neighbours 1 Si at 1.60 Å, 2 Ce at 2.38–2.53 Å
Volume 89.5 Å³ per formula unit, formation energy -3.366 eV/atom
Same arrangement of atoms: NdBSiO5, LaBGeO5, PbBAsO5